Crystal structures of NaCuZr2F11 (computed, ±10 kJ/mol)

A) P1, 208.5 Å³ per formula unit, relative energy 0.0 kJ/mol; a = 5.444 Å, b = 5.752 Å, c = 7.632 Å, α = 110.7 °, β = 96.5 °, γ = 106.3 °
   Na: 6 F at 2.18–2.48 Å
   Zr: 7 F at 1.94–2.14 Å
   Cu: 6 F at 1.91–2.29 Å
   F: 1 to 2 Zr at 1.94–2.14 Å, 0 to 1 Na at 2.18–2.48 Å, 0 to 1 Cu at 1.91–2.29 Å

B) P-1, 208.5 Å³ per formula unit, relative energy 0.0 kJ/mol; a = 5.450 Å, b = 5.748 Å, c = 7.632 Å, α = 110.6 °, β = 96.5 °, γ = 106.4 °
   Na: 6 F at 2.18–2.47 Å
   Zr: 7 F at 1.94–2.14 Å
   Cu: 6 F at 1.91–2.29 Å
   F: 1 to 2 Zr at 1.94–2.14 Å, 0 to 1 Na at 2.18–2.47 Å, 0 to 1 Cu at 1.91–2.29 Å

* * *

Reactions of solids, 0 K

ZrF4 + NiF2 ⟶ NiZrF6   18 ± 6 kJ/mol
Sc2O3 + 3 TeO2 ⟶ Sc2Te3O9   -46 ± 40 kJ/mol
2 CsCl + GeCl4 ⟶ Cs2GeCl6   -39 ± 6 kJ/mol
In2S3 + Bi2S3 ⟶ 2 InBiS3   31 ± 20 kJ/mol
3 SrI2 + BaI2 ⟶ BaSr3I8   49 ± 8 kJ/mol
NaCl + GdCl3 ⟶ NaGdCl4   7 ± 4 kJ/mol
2 Bi2Se3 + Rb2Se ⟶ Rb2Bi4Se7   -115 ± 40 kJ/mol
5 V2O5 + 3 Rb2O ⟶ 2 Rb3V5O14   -1483 ± 60 kJ/mol
3 TiO2 + 2 La2O3 ⟶ La4Ti3O12   -283 ± 30 kJ/mol
ZrS2 + SrS ⟶ SrZrS3   -19 ± 11 kJ/mol

* * *

Mixtures of solids and their lowest-energy products at 0 K

ZrF4 + CeF3: no products of lower energy found
HoF3 + Sn: no products of lower energy found
As2O5 + Lu2O3 = 2 LuAsO4   -3.43 ± 0.2 eV
CrBr3 + Hg: no products of lower energy found

* * *

Median bond lengths in relaxed crystals

bond,neighbours,"average length, median (Å)","average length, middle 80% (Å)",crystals,example
Zr(IV)–F,6,2.01,2.00–2.01,18,LuZr3F15
Zr(IV)–F,7,2.06,2.05–2.08,13,BaZr2F10
Zr(IV)–F,8,2.12,2.10–2.16,25,Sr5Zr3F22

* * *

Mixtures of solids and their lowest-energy products at 0 K

ZrF4 + GaF3: no products of lower energy found
Tb2Se3 + 2 Nd = Tb + 2 NdSe + TbSe   -45 ± 6 kcal/mol

* * *

ZrF4 + HgF2: no products of lower energy found

ScN + Ca3N2: no products of lower energy found

MnF2 + HF: no products of lower energy found

3 NiBr2 + 4 Fe = 3 FeBr2 + FeNi3
Formation energies (eV): NiBr2 -2.131; Fe 0.000; FeBr2 -2.426; FeNi3 -0.392.
ΔE = 3×(-2.426) + 1×(-0.392) − 3×(-2.131) − 4×(0.000) ≈ -1.28 ± 0.3 eV

2 Rb2Se + OsSe2 = Os + 4 RbSe
Formation energies (eV): Rb2Se -3.748; OsSe2 -0.898; Os 0.000; RbSe -2.241.
ΔE = 1×(0.000) + 4×(-2.241) − 2×(-3.748) − 1×(-0.898) ≈ -0.57 ± 0.3 eV

3 ThI4 + 4 Ce = 3 Th + 4 CeI3
Formation energies (eV): ThI4 -6.943; Ce 0.000; Th 0.000; CeI3 -6.807.
ΔE = 3×(0.000) + 4×(-6.807) − 3×(-6.943) − 4×(0.000) ≈ -6.40 ± 0.4 eV

CdCl2 + Bi: no products of lower energy found

TcBr4 + CdBr2: no products of lower energy found

3 CuF2 + 2 Nd = 3 Cu + 2 NdF3
Formation energies (eV): CuF2 -5.598; Nd 0.000; Cu 0.000; NdF3 -17.610.
ΔE = 3×(0.000) + 2×(-17.610) − 3×(-5.598) − 2×(0.000) ≈ -18.43 ± 0.2 eV

CoBr2 + GaBr3: no products of lower energy found

* * *

Reactions of solids, 0 K

ZrF4 + FeF2 ⟶ FeZrF6   3 ± 1.3 kcal/mol
CsBr + NiBr2 ⟶ CsNiBr3   -6 ± 0.8 kcal/mol
Fe2O3 + 3 Sm2O3 ⟶ 2 Sm3FeO6   -15 ± 8 kcal/mol
2 LiCl + FeCl2 ⟶ Li2FeCl4   -1 ± 1.2 kcal/mol
2 AlCl3 + CuCl2 ⟶ CuAl2Cl8   4 ± 1.8 kcal/mol
HfS2 + Gd2S3 ⟶ Gd2HfS5   -6 ± 4 kcal/mol
Sb2O5 + 3 Tb2O3 ⟶ 2 Tb3SbO7   -91 ± 8 kcal/mol
4 CsF + 3 FeF2 ⟶ Cs4Fe3F10   -34 ± 3 kcal/mol

* * *

Mixtures of solids and their lowest-energy products at 0 K

ZrF4 + V: no products of lower energy found
K2Se + Fe: no products of lower energy found
PuSe2 + Lu2Se3: no products of lower energy found
CsF + DyF3: no products of lower energy found
CeF4 + LuF3: no products of lower energy found
BeI2 + LuI3: no products of lower energy found